# Crystal structure (computed, from a machine-learned potential, ±0.03 eV per atom)

### BaNdZr2O6
Space group P4/mmm (No. 123), 10 atoms in the conventional cell
Cell: a = 4.155 Å, c = 8.308 Å
Ba ×1 at 0.5000 0.5000 0.0000; neighbours 12 O at 2.94–2.98 Å
Nd ×1 at 0.5000 0.5000 0.5000; neighbours 12 O at 2.90–2.94 Å
Zr ×2 at 0.0000 0.0000 0.7469; neighbours 6 O at 2.05–2.10 Å
O ×4 at 0.5000 0.0000 0.7430; neighbours 2 Zr at 2.08 Å, 2 Nd at 2.90 Å, 2 Ba at 2.98 Å
O ×1 at 0.0000 0.0000 0.5000; neighbours 2 Zr at 2.05 Å, 4 Nd at 2.94 Å
O ×1 at 0.0000 0.0000 0.0000; neighbours 2 Zr at 2.10 Å, 4 Ba at 2.94 Å
Volume 143.4 Å³ per formula unit, formation energy -35.32 eV per formula unit
Same arrangement of atoms: LaCeAl2O6, BaCo2PrO6, KNaMo2O6, BaSrSn2O6


# Crystal structures (±0.05 eV per atom)

### PrPt4B
Space group P6/mmm (No. 191), 12 atoms in the conventional cell
Cell: a = 5.425 Å, c = 7.592 Å
Pr ×1 at 0.0000 0.0000 0.5000; neighbours 12 Pt at 3.11 Å, 6 B at 3.13 Å, 2 Pr at 3.80 Å
Pr ×1 at 0.0000 0.0000 0.0000; neighbours 18 Pt at 3.13–3.53 Å, 2 Pr at 3.80 Å
B ×2 at 0.6667 0.3333 0.5000; neighbours 6 Pt at 2.19 Å, 3 Pr at 3.13 Å
Pt ×2 at 0.6667 0.3333 0.0000; neighbours 9 Pt at 2.75–3.13 Å, 3 Pr at 3.13 Å
Pt ×6 at 0.5000 0.5000 0.2985; neighbours 2 B at 2.19 Å, 7 Pt at 2.71–3.06 Å, 4 Pr at 3.11–3.53 Å
Volume 96.7 Å³ per formula unit, formation energy -4.64 eV per formula unit

### LuZn2
Space group Imma (No. 74), 12 atoms in the conventional cell
Cell: a = 4.395 Å, b = 6.864 Å, c = 7.522 Å
Lu ×4 at 0.0000 0.2500 0.0283; neighbours 12 Zn at 3.01–3.14 Å, 6 Lu at 3.46–4.39 Å
Zn ×8 at 0.0000 0.0388 0.6659; neighbours 4 Zn at 2.54–2.90 Å, 6 Lu at 3.01–3.14 Å
Volume 56.7 Å³ per formula unit, formation energy -1.08 eV per formula unit

### NaMg6SbO8
Space group Pm (No. 6), 16 atoms in the conventional cell
Cell: a = 4.175 Å, b = 4.175 Å, c = 10.045 Å, β = 90.30 °
Na ×1 at 0.0035 0.0000 0.0206; neighbours 5 O at 2.28–2.66 Å
Mg ×1 at 0.9988 0.0000 0.5149; neighbours 6 O at 1.96–2.30 Å
Mg ×1 at 0.4986 0.5000 0.5104; neighbours 6 O at 2.05–2.35 Å
Mg ×1 at 0.9959 0.5000 0.3049; neighbours 5 O at 2.07–2.10 Å
Mg ×1 at 0.0015 0.5000 0.7285; neighbours 6 O at 2.02–2.19 Å
Mg ×1 at 0.4965 0.0000 0.3050; neighbours 5 O at 2.07–2.10 Å
Mg ×1 at 0.5015 0.0000 0.7285; neighbours 6 O at 2.02–2.19 Å
Sb ×1 at 0.5035 0.5000 0.9618; neighbours 5 O at 2.11–2.19 Å
O ×1 at 0.9962 0.0000 0.2857; neighbours 5 Mg at 2.10–2.30 Å, 1 Na at 2.66 Å
O ×1 at 0.0012 0.0000 0.7095; neighbours 5 Mg at 1.96–2.10 Å
O ×1 at 0.4959 0.5000 0.3062; neighbours 5 Mg at 2.05–2.09 Å
O ×1 at 0.5019 0.5000 0.7442; neighbours 5 Mg at 2.09–2.35 Å, 1 Sb at 2.19 Å
O ×1 at 0.0048 0.5000 0.9292; neighbours 1 Mg at 2.02 Å, 2 Sb at 2.11 Å, 2 Na at 2.28 Å
O ×1 at 0.9986 0.5000 0.5108; neighbours 6 Mg at 2.07–2.19 Å
O ×1 at 0.5030 0.0000 0.9292; neighbours 1 Mg at 2.02 Å, 2 Sb at 2.11 Å, 2 Na at 2.28 Å
O ×1 at 0.4987 0.0000 0.5108; neighbours 6 Mg at 2.07–2.19 Å
Volume 175.1 Å³ per formula unit, formation energy -41.74 eV per formula unit

### MgTmPd
Space group P-62m (No. 189), 9 atoms in the conventional cell
Cell: a = 7.322 Å, c = 4.008 Å
Tm ×3 at 0.5881 0.0000 0.5000; neighbours 5 Pd at 2.98–3.02 Å, 6 Mg at 3.21–3.31 Å, 6 Tm at 3.83–4.01 Å
Mg ×3 at 0.2459 0.0000 0.0000; neighbours 4 Pd at 2.69–2.82 Å, 2 Mg at 3.12 Å, 6 Tm at 3.21–3.31 Å
Pd ×2 at 0.3333 0.6667 0.0000; neighbours 3 Mg at 2.82 Å, 6 Tm at 2.98 Å
Pd ×1 at 0.0000 0.0000 0.5000; neighbours 6 Mg at 2.69 Å, 3 Tm at 3.02 Å
Volume 62.0 Å³ per formula unit, formation energy -2.08 eV per formula unit